Crystal structures (computed, machine-learned potential, ±5 kJ/mol per atom)

Li2CoFe3O8
Space group P1 (No. 1), 56 atoms in the conventional cell
Cell: a = 8.142 Å, b = 8.143 Å, c = 8.157 Å, α = 90.05 °, β = 90.43 °, γ = 90.15 °
Li ×1 at 0.6288 0.1246 0.8794; neighbours 6 O at 2.03–2.11 Å
Li ×1 at 0.2479 0.2522 0.7517; neighbours 4 O at 1.90–1.95 Å
Li ×1 at 0.7509 0.7501 0.7485; neighbours 4 O at 1.92–1.94 Å
Li ×1 at 0.1161 0.8730 0.6283; neighbours 6 O at 2.02–2.14 Å
Li ×1 at 0.3822 0.3759 0.3727; neighbours 6 O at 2.02–2.17 Å
Li ×1 at 0.7502 0.2501 0.2474; neighbours 4 O at 1.92–1.96 Å
Li ×1 at 0.2496 0.7526 0.2456; neighbours 4 O at 1.92–1.95 Å
Li ×1 at 0.8746 0.6272 0.1232; neighbours 6 O at 2.05–2.11 Å
Fe ×1 at 0.8762 0.3773 0.8803; neighbours 6 O at 1.77–1.97 Å
Fe ×1 at 0.1183 0.6240 0.8799; neighbours 6 O at 1.80–1.98 Å
Fe ×1 at 0.3748 0.8803 0.8701; neighbours 6 O at 1.93–2.06 Å
Fe ×1 at 0.8799 0.1199 0.6248; neighbours 6 O at 1.79–1.97 Å
Fe ×1 at 0.6147 0.3712 0.6236; neighbours 6 O at 1.85–2.07 Å
Fe ×1 at 0.3684 0.6168 0.6156; neighbours 6 O at 1.91–2.07 Å
Fe ×1 at 0.1318 0.1237 0.3843; neighbours 6 O at 1.93–2.07 Å
Fe ×1 at 0.8795 0.8769 0.3793; neighbours 6 O at 1.76–1.97 Å
Fe ×1 at 0.6208 0.6201 0.3754; neighbours 6 O at 1.76–1.99 Å
Fe ×1 at 0.1260 0.3805 0.1296; neighbours 6 O at 1.93–2.05 Å
Fe ×1 at 0.3830 0.1236 0.1206; neighbours 6 O at 1.79–1.95 Å
Fe ×1 at 0.6251 0.8784 0.1208; neighbours 6 O at 1.76–1.98 Å
Co ×1 at 0.5021 0.4996 0.0031; neighbours 4 O at 1.86–1.91 Å
Co ×1 at 0.9957 0.5022 0.5033; neighbours 4 O at 1.84–1.91 Å
Co ×1 at 0.5021 0.9984 0.5004; neighbours 4 O at 1.82–1.93 Å
Co ×1 at 0.9988 0.9995 0.0001; neighbours 4 O at 1.89–1.93 Å
O ×1 at 0.6188 0.8702 0.9049; neighbours 2 Fe at 1.76–2.01 Å, 2 Li at 1.94–2.08 Å
O ×1 at 0.3770 0.1153 0.9008; neighbours 2 Fe at 1.79–1.93 Å, 2 Li at 1.95–2.06 Å
O ×1 at 0.1069 0.3916 0.8794; neighbours 3 Fe at 1.88–2.05 Å, 1 Li at 1.93 Å
O ×1 at 0.8938 0.6051 0.8733; neighbours 2 Fe at 1.83–1.86 Å, 2 Li at 1.94–2.05 Å
O ×1 at 0.1300 0.8531 0.8772; neighbours 2 Fe at 1.87–2.01 Å, 1 Co at 1.89 Å, 1 Li at 2.04 Å
O ×1 at 0.3606 0.6300 0.8692; neighbours 1 Co at 1.91 Å, 3 Fe at 1.98–2.07 Å
O ×1 at 0.6458 0.3833 0.8686; neighbours 1 Co at 1.87 Å, 2 Fe at 1.88–2.01 Å, 1 Li at 2.11 Å
O ×1 at 0.8768 0.1402 0.8566; neighbours 2 Fe at 1.90–1.94 Å, 1 Co at 1.91 Å, 1 Li at 2.03 Å
O ×1 at 0.3784 0.8690 0.6330; neighbours 1 Co at 1.82 Å, 2 Fe at 1.94–2.06 Å, 1 Li at 2.14 Å
O ×1 at 0.1281 0.6250 0.6422; neighbours 1 Co at 1.85 Å, 2 Fe at 1.94–1.97 Å, 1 Li at 2.02 Å
O ×1 at 0.8684 0.3614 0.6393; neighbours 1 Co at 1.91 Å, 3 Fe at 1.97–2.07 Å
O ×1 at 0.6440 0.1313 0.6217; neighbours 1 Co at 1.86 Å, 2 Fe at 1.92–1.97 Å, 1 Li at 2.11 Å
O ×1 at 0.3876 0.3831 0.6200; neighbours 2 Fe at 1.85–1.91 Å, 2 Li at 1.90–2.02 Å
O ×1 at 0.6186 0.6199 0.6024; neighbours 3 Fe at 1.85–2.04 Å, 1 Li at 1.92 Å
O ×1 at 0.8704 0.8950 0.6053; neighbours 2 Fe at 1.84 Å, 2 Li at 1.93–2.02 Å
O ×1 at 0.0998 0.1212 0.6181; neighbours 2 Fe at 1.79–1.93 Å, 2 Li at 1.94–2.03 Å
O ×1 at 0.3997 0.6263 0.3790; neighbours 2 Fe at 1.80–1.95 Å, 2 Li at 1.93–2.04 Å
O ×1 at 0.6331 0.4042 0.3799; neighbours 2 Fe at 1.76–2.01 Å, 2 Li at 1.92–2.06 Å
O ×1 at 0.8786 0.1073 0.3919; neighbours 3 Fe at 1.88–2.07 Å, 1 Li at 1.96 Å
O ×1 at 0.0954 0.8807 0.3742; neighbours 2 Fe at 1.76–2.00 Å, 2 Li at 1.95–2.08 Å
O ×1 at 0.8599 0.6433 0.3787; neighbours 1 Co at 1.89 Å, 2 Fe at 1.91–1.96 Å, 1 Li at 2.09 Å
O ×1 at 0.6381 0.8632 0.3625; neighbours 1 Co at 1.93 Å, 3 Fe at 1.97 Å
O ×1 at 0.3714 0.1219 0.3592; neighbours 1 Co at 1.86 Å, 2 Fe at 1.95 Å, 1 Li at 2.07 Å
O ×1 at 0.1155 0.3699 0.3666; neighbours 1 Co at 1.84 Å, 2 Fe at 1.94–2.01 Å, 1 Li at 2.17 Å
O ×1 at 0.6236 0.6408 0.1426; neighbours 1 Co at 1.89 Å, 2 Fe at 1.91–1.94 Å, 1 Li at 2.05 Å
O ×1 at 0.8551 0.8811 0.1426; neighbours 2 Fe at 1.88–1.94 Å, 1 Co at 1.91 Å, 1 Li at 2.08 Å
O ×1 at 0.1436 0.1316 0.1341; neighbours 1 Co at 1.93 Å, 3 Fe at 1.95–2.04 Å
O ×1 at 0.3722 0.3555 0.1232; neighbours 1 Co at 1.86 Å, 2 Fe at 1.89–2.02 Å, 1 Li at 2.04 Å
O ×1 at 0.6079 0.1044 0.1278; neighbours 2 Fe at 1.84 Å, 2 Li at 1.92–2.04 Å
O ×1 at 0.3944 0.8917 0.1215; neighbours 3 Fe at 1.88–2.06 Å, 1 Li at 1.93 Å
O ×1 at 0.1243 0.6154 0.0998; neighbours 2 Fe at 1.80–1.93 Å, 2 Li at 1.92–2.05 Å
O ×1 at 0.8846 0.3697 0.0965; neighbours 2 Fe at 1.77–1.98 Å, 2 Li at 1.92–2.11 Å
Volume 135.2 Å³ per formula unit, formation energy -2121 kJ/mol

---

Sc4Te3N2
Space group Pnma (No. 62), 36 atoms in the conventional cell
Cell: a = 6.776 Å, b = 11.200 Å, c = 10.506 Å
Sc ×4 at 0.0802 0.7500 0.8738; neighbours 2 N at 2.11 Å, 5 Te at 3.06–3.42 Å
Sc ×4 at 0.3190 0.7500 0.3936; neighbours 2 N at 2.02 Å, 2 Te at 2.82–2.90 Å
Sc ×8 at 0.1920 0.9803 0.0702; neighbours 2 N at 2.05–2.11 Å, 4 Te at 2.96–3.06 Å
Te ×4 at 0.3921 0.7500 0.1292; neighbours 5 Sc at 2.82–3.42 Å
Te ×8 at 0.0876 0.0700 0.3260; neighbours 5 Sc at 2.96–3.12 Å
N ×8 at 0.0428 0.1247 0.9987; neighbours 4 Sc at 2.02–2.11 Å
Volume 199.3 Å³ per formula unit, formation energy -1392 kJ/mol

---

SmCuAl3
Space group I4mm (No. 107), 10 atoms in the conventional cell
Cell: a = 4.162 Å, c = 10.629 Å
Sm ×2 at 0.0000 0.0000 0.0068; neighbours 12 Al at 3.10–3.38 Å, 5 Cu at 3.25–3.95 Å, 4 Sm at 4.16 Å
Al ×4 at 0.5000 0.0000 0.2578; neighbours 2 Cu at 2.44 Å, 6 Al at 2.67–2.94 Å, 4 Sm at 3.37–3.38 Å
Al ×2 at 0.5000 0.5000 0.0997; neighbours 1 Cu at 2.35 Å, 4 Al at 2.67 Å, 4 Sm at 3.10 Å
Cu ×2 at 0.0000 0.0000 0.3782; neighbours 5 Al at 2.35–2.44 Å, 5 Sm at 3.25–3.95 Å
Volume 92.1 Å³ per formula unit, formation energy -238 kJ/mol

---

Sr2ZnGe2S6O
Space group P-42_1m (No. 113), 24 atoms in the conventional cell
Cell: a = 9.385 Å, c = 6.146 Å
Sr ×4 at 0.8423 0.6577 0.5002; neighbours 1 O at 2.79 Å, 7 S at 3.02–3.10 Å
Zn ×2 at 0.5000 0.5000 0.0000; neighbours 4 S at 2.32 Å
Ge ×4 at 0.3731 0.1269 0.9201; neighbours 1 O at 1.84 Å, 3 S at 2.14–2.21 Å
S ×8 at 0.3244 0.5630 0.2482; neighbours 1 Ge at 2.21 Å, 1 Zn at 2.32 Å, 2 Sr at 3.02–3.05 Å
S ×4 at 0.3655 0.1345 0.2686; neighbours 1 Ge at 2.14 Å, 3 Sr at 3.10 Å
O ×2 at 0.0000 0.5000 0.1989; neighbours 2 Ge at 1.84 Å, 2 Sr at 2.79 Å
Volume 270.7 Å³ per formula unit, formation energy -1747 kJ/mol

---

Na2ZnSi2Ge3S4O24
Space group P1 (No. 1), 108 atoms in the conventional cell
Cell: a = 8.162 Å, b = 8.236 Å, c = 21.889 Å, α = 92.75 °, β = 90.63 °, γ = 119.41 °
Na: neighbours 6 to 7 O at 2.18–3.03 Å
Zn: neighbours 5 to 6 O at 1.87–2.18 Å
Si: neighbours 4 O at 1.56–1.66 Å
Ge: neighbours 5 to 6 O at 1.70–2.16 Å
S: neighbours 4 O at 1.42–1.53 Å
O: neighbours 0 to 1 S at 1.42–1.53 Å, 0 to 1 Ge at 1.70–2.16 Å, 0 to 2 Na at 2.18–3.03 Å, 0 to 1 Si at 1.56–1.66 Å, 0 to 1 Zn at 1.87–2.18 Å
Volume 426.5 Å³ per formula unit, formation energy -6725 kJ/mol

---

CaCoO3
Space group Pm-3m (No. 221), 5 atoms in the conventional cell
Cell: a = 3.727 Å
Ca ×1 at 0.0000 0.0000 0.0000; neighbours 12 O at 2.64 Å
Co ×1 at 0.5000 0.5000 0.5000; neighbours 6 O at 1.86 Å
O ×3 at 0.0000 0.5000 0.5000; neighbours 2 Co at 1.86 Å, 4 Ca at 2.64 Å
Volume 51.8 Å³ per formula unit, formation energy -894 kJ/mol

---

CuCr3P4O16
Space group Pm (No. 6), 24 atoms in the conventional cell
Cell: a = 4.679 Å, b = 5.638 Å, c = 9.665 Å, β = 91.13 °
Cr ×1 at 0.5519 0.0000 0.7710; neighbours 6 O at 1.90–2.04 Å
Cr ×1 at 0.4371 0.5000 0.2235; neighbours 6 O at 1.86–1.98 Å
Cr ×1 at 0.0531 0.5000 0.7318; neighbours 6 O at 1.91–2.05 Å
Cu ×1 at 0.9186 0.0000 0.2809; neighbours 6 O at 1.87–2.37 Å
P ×1 at 0.8689 0.5000 0.4089; neighbours 4 O at 1.50–1.56 Å
P ×1 at 0.6211 0.5000 0.9139; neighbours 4 O at 1.50–1.57 Å
P ×1 at 0.4127 0.0000 0.0872; neighbours 4 O at 1.50–1.58 Å
P ×1 at 0.1069 0.0000 0.5891; neighbours 4 O at 1.49–1.58 Å
O ×1 at 0.8269 0.5000 0.5629; neighbours 1 P at 1.50 Å, 1 Cr at 1.93 Å
O ×2 at 0.7003 0.2966 0.3342; neighbours 1 P at 1.56 Å, 1 Cr at 1.98 Å, 1 Cu at 2.03 Å
O ×1 at 0.7908 0.0000 0.6146; neighbours 1 P at 1.50 Å, 1 Cr at 1.90 Å
O ×1 at 0.7304 0.0000 0.1084; neighbours 1 P at 1.50 Å, 1 Cu at 1.87 Å
O ×2 at 0.7708 0.2903 0.8359; neighbours 1 P at 1.57 Å, 2 Cr at 2.02–2.05 Å
O ×1 at 0.6909 0.5000 0.0671; neighbours 1 P at 1.51 Å, 1 Cr at 1.94 Å
O ×1 at 0.3268 0.0000 0.9363; neighbours 1 P at 1.51 Å, 1 Cr at 1.93 Å
O ×2 at 0.2719 0.7816 0.1624; neighbours 1 P at 1.58 Å, 1 Cr at 1.86 Å, 1 Cu at 2.37 Å
O ×1 at 0.3025 0.5000 0.8903; neighbours 1 P at 1.50 Å, 1 Cr at 1.91 Å
O ×1 at 0.1815 0.5000 0.3753; neighbours 1 P at 1.50 Å, 1 Cr at 1.91 Å
O ×2 at 0.2642 0.7901 0.6681; neighbours 1 P at 1.58 Å, 2 Cr at 2.01–2.04 Å
O ×1 at 0.1652 0.0000 0.4378; neighbours 1 P at 1.49 Å, 1 Cu at 1.89 Å
Volume 254.9 Å³ per formula unit, formation energy -5210 kJ/mol

---

Sr5Mg
Space group Cmmm (No. 65), 12 atoms in the conventional cell
Cell: a = 5.724 Å, b = 17.126 Å, c = 5.890 Å
Sr ×4 at 0.5000 0.8388 0.5000; neighbours 10 Sr at 3.98–4.29 Å, 2 Mg at 4.04 Å
Sr ×2 at 0.0000 0.0000 0.5000; neighbours 8 Sr at 3.98 Å, 4 Mg at 4.11 Å
Sr ×4 at 0.0000 0.8437 0.0000; neighbours 2 Mg at 3.92 Å, 10 Sr at 3.98–4.30 Å
Mg ×2 at 0.5000 0.0000 0.0000; neighbours 12 Sr at 3.92–4.11 Å
Volume 288.7 Å³ per formula unit, formation energy 20 kJ/mol